## Crystal structures (calculated, from a machine-learned potential, ±0.7 kcal/mol per atom)

### CrFeO4
Space group Cmcm (No. 63), 24 atoms in the conventional cell
Cell: a = 5.549 Å, b = 8.167 Å, c = 6.135 Å
Cr ×4 at 0.5000 0.8602 0.2500; neighbours 4 O at 1.65–1.74 Å
Fe ×4 at 0.0000 0.0000 0.0000; neighbours 6 O at 1.98–2.03 Å
O ×8 at 0.2387 0.9788 0.2500; neighbours 1 Cr at 1.74 Å, 2 Fe at 2.03 Å
O ×8 at 0.5000 0.7407 0.0340; neighbours 1 Cr at 1.65 Å, 1 Fe at 1.98 Å
Volume 69.5 Å³ per formula unit, formation energy -231 kcal/mol

### Cr3FeO6
Space group P1 (No. 1), 80 atoms in the conventional cell
Cell: a = 8.889 Å, b = 10.035 Å, c = 10.107 Å, α = 82.14 °, β = 82.08 °, γ = 86.45 °
Cr: neighbours 4 to 6 O at 1.63–2.50 Å, 0 to 1 Fe at 2.58–2.63 Å
Fe: neighbours 4 to 6 O at 1.82–2.50 Å, 0 to 1 Cr at 2.58–2.63 Å
O: neighbours 1 to 4 Cr at 1.63–2.50 Å, 0 to 2 Fe at 1.82–2.50 Å
Volume 110.5 Å³ per formula unit, formation energy -422 kcal/mol

### Cr3Fe2O12
Space group Pbcn (No. 60), 68 atoms in the conventional cell
Cell: a = 12.195 Å, b = 8.972 Å, c = 8.979 Å
Cr ×4 at 0.0000 0.5250 0.7500; neighbours 4 O at 1.64 Å
Cr ×8 at 0.8529 0.9065 0.3782; neighbours 4 O at 1.64 Å
Fe ×8 at 0.8786 0.7489 0.0403; neighbours 6 O at 1.95–2.00 Å
O ×8 at 0.9755 0.8385 0.4098; neighbours 1 Cr at 1.64 Å, 1 Fe at 2.00 Å
O ×8 at 0.9024 0.4173 0.6833; neighbours 1 Cr at 1.65 Å, 1 Fe at 1.99 Å
O ×8 at 0.9487 0.6287 0.8839; neighbours 1 Cr at 1.64 Å, 1 Fe at 1.97 Å
O ×8 at 0.8537 0.9102 0.8974; neighbours 1 Cr at 1.65 Å, 1 Fe at 1.96 Å
O ×8 at 0.8151 0.8675 0.2066; neighbours 1 Cr at 1.65 Å, 1 Fe at 1.99 Å
O ×8 at 0.7666 0.1673 0.9985; neighbours 1 Cr at 1.65 Å, 1 Fe at 1.95 Å
Volume 245.6 Å³ per formula unit, formation energy -625 kcal/mol

### CrFeO3
Space group P1 (No. 1), 80 atoms in the conventional cell
Cell: a = 9.561 Å, b = 9.632 Å, c = 10.071 Å, α = 89.80 °, β = 78.45 °, γ = 86.55 °
Cr: neighbours 4 to 6 O at 1.74–2.48 Å, 0 to 1 Cr at 2.51–2.57 Å
Fe: neighbours 4 to 6 O at 1.83–2.54 Å
O: neighbours 0 to 4 Fe at 1.83–2.54 Å, 0 to 4 Cr at 1.74–2.48 Å
Volume 56.7 Å³ per formula unit, formation energy -202 kcal/mol

### CrFeO4
Space group C2/m (No. 12), 48 atoms in the conventional cell
Cell: a = 9.828 Å, b = 8.958 Å, c = 6.735 Å, β = 106.09 °
Cr ×4 at 0.7242 0.0000 0.0930; neighbours 4 O at 1.65–1.79 Å
Cr ×4 at 0.5000 0.2439 0.5000; neighbours 4 O at 1.65–1.75 Å
Fe ×4 at 0.7965 0.0000 0.6350; neighbours 6 O at 1.92–2.10 Å
Fe ×4 at 0.5000 0.3163 0.0000; neighbours 6 O at 1.94–2.12 Å
O ×4 at 0.8588 0.0000 0.9595; neighbours 1 Cr at 1.79 Å, 3 Fe at 2.10–2.12 Å
O ×4 at 0.7908 0.0000 0.3475; neighbours 1 Cr at 1.66 Å, 1 Fe at 1.92 Å
O ×8 at 0.6443 0.1477 0.6105; neighbours 1 Cr at 1.65 Å, 1 Fe at 1.97 Å
O ×8 at 0.6361 0.8434 0.0203; neighbours 1 Cr at 1.65 Å, 1 Fe at 1.94 Å
O ×8 at 0.4540 0.6545 0.6944; neighbours 1 Cr at 1.75 Å, 2 Fe at 2.00–2.03 Å
Volume 71.2 Å³ per formula unit, formation energy -229 kcal/mol

### CrFeO3
Space group R-3 (No. 148), 30 atoms in the conventional cell
Cell: a = 4.992 Å, c = 13.584 Å
Cr ×6 at 0.0000 0.0000 0.3458; neighbours 6 O at 1.97–1.99 Å
Fe ×6 at 0.6667 0.3333 0.4759; neighbours 6 O at 1.93–2.12 Å
O ×18 at 0.9699 0.6404 0.5845; neighbours 2 Fe at 1.93–2.12 Å, 2 Cr at 1.97–1.99 Å
Volume 48.9 Å³ per formula unit, formation energy -234 kcal/mol
Same arrangement of atoms: CoNiO3, CaZrO3, AlFeO3, NaBiO3